## Crystal structure (calculated, from a machine-learned potential, ±1.2 kcal/mol per atom)

### TiOsGe
Space group Ima2 (No. 46), 36 atoms in the conventional cell
Cell: a = 7.201 Å, b = 11.301 Å, c = 6.585 Å
Ti ×4; neighbours 6 Ge at 2.65–3.14 Å, 6 Os at 2.83–3.37 Å, 6 Ti at 3.21–3.63 Å
Ti ×4; neighbours 5 Ge at 2.65–2.72 Å, 6 Os at 2.83–3.16 Å, 6 Ti at 3.21–3.60 Å
Ti ×4; neighbours 5 Ge at 2.66–2.97 Å, 6 Os at 2.74–2.85 Å, 6 Ti at 3.35–3.63 Å
Ge ×4; neighbours 6 Os at 2.44–2.52 Å, 4 Ti at 2.66–3.14 Å
Ge ×8; neighbours 3 Os at 2.50–2.52 Å, 6 Ti at 2.65–2.69 Å
Os ×4; neighbours 4 Ge at 2.52 Å, 6 Ti at 2.83–3.13 Å, 2 Os at 2.88 Å
Os ×8; neighbours 4 Ge at 2.44–2.51 Å, 6 Ti at 2.74–3.37 Å, 3 Os at 2.88–3.00 Å
Volume 44.7 Å³ per formula unit, formation energy -37 kcal/mol


## Crystal structures

Li3MnB2O6
Space group P-1 (No. 2), 24 atoms in the conventional cell
Cell: a = 5.088 Å, b = 6.103 Å, c = 7.561 Å, α = 107.91 °, β = 90.17 °, γ = 90.89 °
Li ×2 at 0.8854 0.7268 0.0493; neighbours 5 O at 1.86–2.13 Å
Li ×2 at 0.6783 0.5714 0.3887; neighbours 5 O at 1.89–2.45 Å
Li ×2 at 0.8070 0.4317 0.7415; neighbours 4 O at 1.89–2.02 Å
Mn ×2 at 0.5819 0.9229 0.7205; neighbours 5 O at 1.87–2.07 Å
B ×2 at 0.1384 0.8427 0.6192; neighbours 3 O at 1.35–1.40 Å
B ×2 at 0.6639 0.3255 0.0576; neighbours 3 O at 1.36–1.40 Å
O ×2 at 0.7666 0.9897 0.2274; neighbours 1 B at 1.37 Å, 1 Li at 1.86 Å, 1 Mn at 1.87 Å
O ×2 at 0.2733 0.7986 0.1255; neighbours 1 B at 1.40 Å, 1 Mn at 1.88 Å, 2 Li at 2.00–2.06 Å
O ×2 at 0.8822 0.7980 0.5738; neighbours 1 B at 1.35 Å, 1 Mn at 1.92 Å, 1 Li at 1.92 Å
O ×2 at 0.3448 0.7171 0.5151; neighbours 1 B at 1.40 Å, 3 Li at 2.02–2.10 Å, 1 Mn at 2.05 Å
O ×2 at 0.8559 0.4666 0.1589; neighbours 1 B at 1.36 Å, 4 Li at 1.89–2.13 Å
O ×2 at 0.5807 0.6874 0.8677; neighbours 1 B at 1.38 Å, 3 Li at 1.95–2.45 Å, 1 Mn at 2.07 Å
Volume 111.7 Å³ per formula unit, formation energy -684 kcal/mol

Sb4N2S3
Space group C2/m (No. 12), 18 atoms in the conventional cell
Cell: a = 13.852 Å, b = 3.642 Å, c = 9.139 Å, β = 127.36 °
Sb ×4 at 0.6198 0.5000 0.8977; neighbours 3 N at 2.16–2.22 Å
Sb ×4 at 0.8094 0.5000 0.3754; neighbours 1 N at 2.11 Å, 4 S at 2.57–2.82 Å
S ×2 at 0.5000 0.5000 0.5000; neighbours 4 Sb at 2.82 Å
S ×4 at 0.3540 0.0000 0.8034; neighbours 2 Sb at 2.57 Å
N ×4 at 0.8070 0.5000 0.1422; neighbours 4 Sb at 2.11–2.22 Å
Volume 183.2 Å³ per formula unit, formation energy -2 kcal/mol

Cr2S3
Space group P-31c (No. 163), 20 atoms in the conventional cell
Cell: a = 5.945 Å, c = 11.067 Å
Cr ×4 at 0.6667 0.3333 0.4875; neighbours 6 S at 2.37–2.42 Å
Cr ×2 at 0.0000 0.0000 0.5000; neighbours 6 S at 2.39 Å
Cr ×2 at 0.6667 0.3333 0.7500; neighbours 6 S at 2.39 Å
S ×12 at 0.6738 0.6589 0.8795; neighbours 4 Cr at 2.37–2.42 Å
Volume 84.7 Å³ per formula unit, formation energy -106 kcal/mol
Same arrangement of atoms: Cr2Se3, Al2O3, Ti2Se3

YAlSi
Space group Cmcm (No. 63), 12 atoms in the conventional cell
Cell: a = 3.966 Å, b = 10.281 Å, c = 5.695 Å
Y ×4 at 0.5000 0.1949 0.2500; neighbours 5 Si at 2.90–3.03 Å, 6 Al at 3.16–3.44 Å, 6 Y at 3.65–3.97 Å
Al ×4 at 0.0000 0.0000 0.5000; neighbours 4 Si at 2.65 Å, 2 Al at 2.85 Å, 6 Y at 3.16–3.44 Å
Si ×4 at 0.5000 0.0996 0.7500; neighbours 4 Al at 2.65 Å, 5 Y at 2.90–3.03 Å
Volume 58.1 Å³ per formula unit, formation energy -47 kcal/mol

MoW3Te4Se2S2
Space group P3m1 (No. 156), 12 atoms in the conventional cell
Cell: a = 3.358 Å, c = 36.223 Å
Te ×1 at 0.0000 0.0000 0.7119; neighbours 3 W at 2.69 Å
Te ×1 at 0.3333 0.6667 0.4111; neighbours 3 W at 2.69 Å
Te ×1 at 0.3333 0.6667 0.5143; neighbours 3 W at 2.69 Å
Te ×1 at 0.0000 0.0000 0.6088; neighbours 3 W at 2.69 Å
Mo ×1 at 0.0000 0.0000 0.1046; neighbours 6 S at 2.45 Å
W ×1 at 0.0000 0.0000 0.4627; neighbours 6 Te at 2.69 Å, 6 W at 3.36 Å
W ×1 at 0.3333 0.6667 0.2752; neighbours 6 Se at 2.54 Å
W ×1 at 0.3333 0.6667 0.6604; neighbours 6 Te at 2.69 Å, 6 W at 3.36 Å
Se ×1 at 0.0000 0.0000 0.3206; neighbours 3 W at 2.54 Å
Se ×1 at 0.0000 0.0000 0.2298; neighbours 3 W at 2.54 Å
S ×1 at 0.3333 0.6667 0.0632; neighbours 3 Mo at 2.45 Å
S ×1 at 0.3333 0.6667 0.1461; neighbours 3 Mo at 2.45 Å
Volume 353.7 Å³ per formula unit, formation energy -106 kcal/mol

MgCo4Hg2O8
Space group P1 (No. 1), 15 atoms in the conventional cell
Cell: a = 5.943 Å, b = 5.994 Å, c = 6.019 Å, α = 110.23 °, β = 118.69 °, γ = 92.40 °
Mg ×1 at 0.8367 0.7171 0.6889; neighbours 4 O at 1.92–1.99 Å
Co ×1 at 0.3681 0.6455 0.7379; neighbours 6 O at 1.98–2.26 Å
Co ×1 at 0.8559 0.6227 0.2148; neighbours 6 O at 1.89–2.03 Å
Co ×1 at 0.3802 0.1293 0.7512; neighbours 4 O at 1.86–1.92 Å
Co ×1 at 0.3512 0.6083 0.1916; neighbours 6 O at 2.01–2.37 Å
Hg ×1 at 0.0766 0.1205 0.2002; neighbours 2 O at 1.94–1.97 Å
Hg ×1 at 0.7530 0.1665 0.5109; neighbours 6 O at 2.20–2.72 Å
O ×1 at 0.6325 0.3867 0.8247; neighbours 3 Co at 1.88–2.26 Å, 1 Hg at 2.34 Å
O ×1 at 0.1420 0.4739 0.3181; neighbours 3 Co at 1.89–2.02 Å, 1 Hg at 1.94 Å
O ×1 at 0.0311 0.7624 0.0765; neighbours 2 Co at 1.93–2.07 Å, 1 Mg at 1.95 Å, 1 Hg at 1.97 Å
O ×1 at 0.5994 0.8107 0.1484; neighbours 3 Co at 1.90–2.04 Å, 1 Hg at 2.20 Å
O ×1 at 0.1889 0.3633 0.7830; neighbours 3 Co at 1.86–2.12 Å, 1 Hg at 2.26 Å
O ×1 at 0.0859 0.8687 0.6183; neighbours 3 Co at 1.92–2.19 Å, 1 Mg at 1.99 Å, 1 Hg at 2.72 Å
O ×1 at 0.5545 0.8928 0.6636; neighbours 3 Co at 1.87–2.37 Å, 1 Mg at 1.99 Å, 1 Hg at 2.62 Å
O ×1 at 0.6681 0.4561 0.3207; neighbours 2 Co at 1.92–2.05 Å, 1 Mg at 1.92 Å, 1 Hg at 2.34 Å
Volume 170.8 Å³ per formula unit, formation energy -394 kcal/mol